## Reactions of solids, 0 K (calculated, machine-learned potential)

3 ZnF2 + 2 NdN ⟶ Zn3N2 + 2 NdF3   -118 ± 10 kcal/mol
3 MgO + 2 AlI3 ⟶ 3 MgI2 + Al2O3   -89 ± 5 kcal/mol
Sc2Se3 + 2 LaN ⟶ 2 ScN + La2Se3   -105 ± 7 kcal/mol
2 KF + Ag2Se ⟶ K2Se + 2 AgF   95 ± 5 kcal/mol
2 LiCl + CaF2 ⟶ 2 LiF + CaCl2   3 ± 1.2 kcal/mol
3 Li2Te + 2 LaF3 ⟶ 6 LiF + La2Te3   -26 ± 12 kcal/mol
2 KI + CdCl2 ⟶ 2 KCl + CdI2   -7 ± 1.2 kcal/mol
BeCl2 + MgS ⟶ BeS + MgCl2   -15 ± 3 kcal/mol
2 CaTe + ZrO2 ⟶ 2 CaO + ZrTe2   63 ± 5 kcal/mol
3 Rb2S + Gd2Te3 ⟶ 3 Rb2Te + Gd2S3   -79 ± 10 kcal/mol


3 BaS + Gd2O3 → 3 BaO + Gd2S3
Formation energies (kJ/mol): BaS −473.4; Gd2O3 −1839.1; BaO −552.8; Gd2S3 −1155.3.
ΔE = 3×(−552.8) + 1×(−1155.3) − 3×(−473.4) − 1×(−1839.1) ≈ 446 ± 20 kJ/mol

4 AgCl + ZrSe2 → 2 Ag2Se + ZrCl4
Formation energies (kJ/mol): AgCl −127.5; ZrSe2 −440.3; Ag2Se −41.4; ZrCl4 −988.4.
ΔE = 2×(−41.4) + 1×(−988.4) − 4×(−127.5) − 1×(−440.3) ≈ −121 ± 30 kJ/mol


3 Cs2S + 2 AlBr3 = 6 CsBr + Al2S3   -961 ± 40 kJ/mol
4 NdN + 3 HfS2 = 2 Nd2S3 + Hf3N4   -763 ± 60 kJ/mol
3 Cs2S + 2 GdCl3 = 6 CsCl + Gd2S3   -704 ± 40 kJ/mol
LiBr + AgF = LiF + AgBr   -165 ± 3 kJ/mol


3 Ag2S + 2 NdN → 2 Ag3N + Nd2S3
Formation energies (kJ/mol): Ag2S -29.8; NdN -304.8; Ag3N 318.7; Nd2S3 -1168.2.
ΔE = 2×(318.7) + 1×(-1168.2) − 3×(-29.8) − 2×(-304.8) ≈ 168 ± 40 kJ/mol

2 K3N + Gd2Se3 → 3 K2Se + 2 GdN
Formation energies (kJ/mol): K3N 186.0; Gd2Se3 -1044.3; K2Se -370.7; GdN -337.3.
ΔE = 3×(-370.7) + 2×(-337.3) − 2×(186.0) − 1×(-1044.3) ≈ -1114 ± 40 kJ/mol